Crystal structure (computed, machine-learned potential, ±3 kJ/mol per atom)

### Mo6NO18
Space group P3 (No. 143), 25 atoms in the conventional cell
Cell: a = 10.601 Å, c = 3.706 Å
Mo ×3 at 0.1054 0.4602 0.2494; neighbours 6 O at 1.67–2.37 Å
Mo ×3 at 0.8938 0.5423 0.7499; neighbours 6 O at 1.67–2.37 Å
N ×1 at 0.0000 0.0000 0.4036
O ×3 at 0.2145 0.7169 0.2495; neighbours 2 Mo at 1.72–2.37 Å
O ×3 at 0.7867 0.2848 0.7498; neighbours 2 Mo at 1.72–2.37 Å
O ×3 at 0.9210 0.5006 0.2499; neighbours 3 Mo at 1.96–2.20 Å
O ×3 at 0.0788 0.5026 0.7495; neighbours 3 Mo at 1.96–2.20 Å
O ×3 at 0.0084 0.2784 0.2482; neighbours 1 Mo at 1.67 Å
O ×3 at 0.9885 0.7243 0.7509; neighbours 1 Mo at 1.67 Å
Volume 360.7 Å³ per formula unit, formation energy -4003 kJ/mol